Relaxed crystal structures (calculated, machine-learned potential, ±3 kJ/mol per atom)

### Sr9LuV7O28
Space group R3c (No. 161), 270 atoms in the conventional cell
Cell: a = 11.154 Å, c = 39.560 Å
Sr ×18 at 0.5204 0.4609 0.0083
Sr ×18 at 0.3804 0.2052 0.2682
Sr ×18 at 0.1991 0.3887 0.2341
Lu ×6 at 0.3333 0.6667 0.1669
V ×18 at 0.5267 0.5067 0.1984
V ×18 at 0.1429 0.8212 0.1350
V ×6 at 0.0000 0.0000 0.2282
O ×6 at 0.6667 0.3333 0.0185
O ×18 at 0.0984 0.4241 0.0459
O ×18 at 0.1611 0.5800 0.2027
O ×18 at 0.9146 0.7285 0.3251
O ×18 at 0.1356 0.8512 0.1766
O ×18 at 0.6711 0.6149 0.2216
O ×18 at 0.5939 0.4275 0.2953
O ×18 at 0.3562 0.4397 0.2821
O ×18 at 0.5278 0.1765 0.0731
O ×18 at 0.9777 0.7120 0.1218
Volume 710.3 Å³ per formula unit, formation energy -13428 kJ/mol

### Lu2Ta2O5
Space group P4/mmm (No. 123), 9 atoms in the conventional cell
Cell: a = 3.428 Å, c = 9.782 Å
Lu ×2 at 0.5000 0.5000 0.7358
Ta ×1 at 0.0000 0.0000 0.0000
Ta ×1 at 0.0000 0.0000 0.5000
O ×4 at 0.0000 0.5000 0.8785
O ×1 at 0.5000 0.5000 0.5000
Volume 115.0 Å³ per formula unit, formation energy -2174 kJ/mol

### Lu3TaO7
Space group C222_1 (No. 20), 44 atoms in the conventional cell
Cell: a = 7.384 Å, b = 10.298 Å, c = 7.299 Å
Lu ×8 at 0.2320 0.2675 0.2583
Lu ×4 at 0.9655 0.0000 0.0000
Ta ×4 at 0.5026 0.0000 0.5000
O ×4 at 0.0000 0.5726 0.7500
O ×4 at 0.0000 0.8605 0.7500
O ×8 at 0.6828 0.8703 0.5446
O ×4 at 0.0000 0.8703 0.2500
O ×8 at 0.2927 0.8762 0.5252
Volume 138.7 Å³ per formula unit, formation energy -3976 kJ/mol

* * *

Relaxed crystal structures (±0.03 eV/atom)

### LuTa3O9
Space group Pnma (No. 62), 52 atoms in the conventional cell
Cell: a = 6.341 Å, b = 7.510 Å, c = 12.367 Å
Lu ×4 at 0.0592 0.2500 0.9659; neighbours 9 O at 2.30–2.52 Å
Ta ×4 at 0.0000 0.0000 0.5000; neighbours 6 O at 1.96–1.99 Å
Ta ×8 at 0.1946 0.0028 0.2114; neighbours 7 O at 1.92–2.21 Å
O ×8 at 0.0064 0.0520 0.3422; neighbours 3 Ta at 1.99–2.12 Å
O ×4 at 0.0769 0.7500 0.4694; neighbours 2 Ta at 1.98 Å, 1 Lu at 2.31 Å
O ×8 at 0.1147 0.0420 0.8318; neighbours 2 Ta at 1.95–2.06 Å, 1 Lu at 2.30 Å
O ×4 at 0.1447 0.2500 0.1620; neighbours 2 Ta at 1.98 Å, 1 Lu at 2.49 Å
O ×4 at 0.1967 0.7500 0.1897; neighbours 2 Ta at 1.92 Å, 1 Lu at 2.52 Å
O ×8 at 0.2012 0.5333 0.0343; neighbours 2 Ta at 1.96–2.21 Å, 2 Lu at 2.32–2.46 Å
Volume 147.2 Å³ per formula unit, formation energy -3.284 eV/atom

### LuTaO4
Space group C2/c (No. 15), 24 atoms in the conventional cell
Cell: a = 6.879 Å, b = 10.767 Å, c = 5.010 Å, β = 130.83 °
Lu ×4 at 0.5000 0.8687 0.2500; neighbours 8 O at 2.25–2.41 Å
Ta ×4 at 0.0000 0.8978 0.2500; neighbours 6 O at 1.86–2.29 Å
O ×8 at 0.7545 0.9690 0.7797; neighbours 2 Ta at 1.95–2.29 Å, 2 Lu at 2.28–2.41 Å
O ×8 at 0.1602 0.7882 0.1601; neighbours 1 Ta at 1.86 Å, 2 Lu at 2.25–2.31 Å
Volume 70.2 Å³ per formula unit, formation energy -3.569 eV/atom

### LuTa7O19
Space group P-6c2 (No. 188), 54 atoms in the conventional cell
Cell: a = 6.172 Å, c = 19.826 Å
Lu ×2 at 0.3333 0.6667 0.0000; neighbours 8 O at 2.35–2.58 Å
Ta ×12 at 0.3622 0.3629 0.3444; neighbours 7 O at 1.90–2.40 Å
Ta ×2 at 0.6667 0.3333 0.5000; neighbours 6 O at 1.99 Å
O ×12 at 0.9996 0.7505 0.6533; neighbours 3 Ta at 1.98–2.40 Å
O ×6 at 0.0464 0.6229 0.2500; neighbours 2 Ta at 1.90 Å
O ×4 at 0.3333 0.6667 0.1301; neighbours 3 Ta at 2.03 Å, 1 Lu at 2.58 Å
O ×12 at 0.4277 0.3867 0.0553; neighbours 2 Ta at 1.99–2.02 Å, 1 Lu at 2.35 Å
O ×4 at 0.6667 0.3333 0.3335; neighbours 3 Ta at 1.99 Å
Volume 327.0 Å³ per formula unit, formation energy -3.174 eV/atom

### LuTaO4
Space group P2/c (No. 13), 12 atoms in the conventional cell
Cell: a = 5.046 Å, b = 5.381 Å, c = 5.222 Å, β = 96.27 °
Lu ×2 at 0.5000 0.2338 0.2500; neighbours 8 O at 2.24–2.50 Å
Ta ×2 at 0.0000 0.3020 0.7500; neighbours 6 O at 1.86–2.19 Å
O ×4 at 0.2345 0.4355 0.5036; neighbours 2 Ta at 1.98–2.19 Å, 2 Lu at 2.26–2.50 Å
O ×4 at 0.7479 0.9198 0.0949; neighbours 1 Ta at 1.86 Å, 2 Lu at 2.24–2.30 Å
Volume 70.5 Å³ per formula unit, formation energy -3.573 eV/atom

### Lu6TeO12
Space group R-3 (No. 148), 57 atoms in the conventional cell
Cell: a = 9.584 Å, c = 9.110 Å
Lu ×18 at 0.5460 0.6263 0.3098; neighbours 7 O at 2.14–2.62 Å
Te ×3 at 0.0000 0.0000 0.0000; neighbours 6 O at 1.93 Å
O ×18 at 0.8531 0.0403 0.1124; neighbours 1 Te at 1.93 Å, 3 Lu at 2.32–2.62 Å
O ×18 at 0.5561 0.8586 0.2670; neighbours 4 Lu at 2.14–2.23 Å
Volume 241.6 Å³ per formula unit, formation energy -3.488 eV/atom

### Lu2Te5O13
Space group P-1 (No. 2), 40 atoms in the conventional cell
Cell: a = 6.836 Å, b = 8.550 Å, c = 10.454 Å, α = 88.55 °, β = 86.57 °, γ = 74.85 °
Lu ×2 at 0.0008 0.2615 0.7613; neighbours 7 O at 2.16–2.79 Å
Lu ×2 at 0.5520 0.5291 0.1802; neighbours 8 O at 2.25–2.60 Å
Te ×2 at 0.8758 0.6509 0.8910; neighbours 3 O at 1.86–1.97 Å
Te ×2 at 0.5626 0.0961 0.6983; neighbours 4 O at 1.86–2.11 Å
Te ×2 at 0.7087 0.1207 0.0261; neighbours 3 O at 1.88–1.92 Å
Te ×2 at 0.7257 0.6060 0.5160; neighbours 3 O at 1.87–1.91 Å
Te ×2 at 0.8406 0.1951 0.3632; neighbours 3 O at 1.85–1.94 Å
O ×2 at 0.5329 0.3287 0.0014; neighbours 1 Te at 1.89 Å, 2 Lu at 2.25–2.60 Å
O ×2 at 0.6721 0.7739 0.2213; neighbours 1 Te at 1.86 Å, 2 Lu at 2.19–2.50 Å
O ×2 at 0.9343 0.9827 0.3090; neighbours 1 Te at 1.85 Å, 1 Lu at 2.16 Å
O ×2 at 0.6612 0.4883 0.3838; neighbours 1 Te at 1.87 Å, 1 Lu at 2.29 Å
O ×2 at 0.2338 0.4985 0.1862; neighbours 1 Te at 1.86 Å, 2 Lu at 2.26–2.31 Å
O ×2 at 0.0435 0.3500 0.5652; neighbours 1 Te at 1.87 Å, 1 Lu at 2.20 Å
O ×2 at 0.0573 0.8216 0.0379; neighbours 1 Te at 1.88 Å, 1 Lu at 2.25 Å
O ×2 at 0.6640 0.2620 0.2314; neighbours 1 Te at 1.87 Å, 1 Lu at 2.27 Å
O ×2 at 0.9364 0.7331 0.7192; neighbours 2 Te at 1.94–1.97 Å
O ×2 at 0.8740 0.5072 0.1051; neighbours 1 Te at 1.88 Å, 2 Lu at 2.25–2.79 Å
O ×2 at 0.3463 0.9848 0.1231; neighbours 2 Te at 1.92–2.05 Å
O ×2 at 0.3126 0.7361 0.2885; neighbours 1 Te at 1.86 Å, 2 Lu at 2.23–2.34 Å
O ×2 at 0.4620 0.1917 0.5188; neighbours 2 Te at 1.91–2.11 Å
Volume 294.4 Å³ per formula unit, formation energy -1.923 eV/atom